Relaxed crystal structures (computed, from a machine-learned potential, ±0.03 eV/atom)

### GaTiPS2O12
Space group Cc (No. 9), 204 atoms in the conventional cell
Cell: a = 14.388 Å, b = 8.292 Å, c = 21.498 Å, β = 90.24 °
Ti ×4 at 0.0011 0.0031 0.6462; neighbours 6 O at 1.85–1.99 Å
Ti ×4 at 0.1654 0.5061 0.9709; neighbours 6 O at 1.86–2.01 Å
Ti ×4 at 0.3266 0.9808 0.3073; neighbours 6 O at 1.80–2.06 Å
Ga ×4 at 0.4980 0.4992 0.3607; neighbours 6 O at 1.86–2.03 Å
Ga ×4 at 0.1720 0.4982 0.6836; neighbours 6 O at 1.86–2.00 Å
Ga ×4 at 0.3286 0.9992 0.0240; neighbours 6 O at 1.85–1.98 Å
P ×4 at 0.3574 0.6251 0.2522; neighbours 4 O at 1.50–1.56 Å
P ×4 at 0.1699 0.2136 0.5841; neighbours 4 O at 1.50–1.56 Å
P ×4 at 0.1847 0.1422 0.9168; neighbours 4 O at 1.49–1.56 Å
S ×4 at 0.0027 0.7093 0.2521; neighbours 4 O at 1.45–1.48 Å
S ×4 at 0.1402 0.1471 0.2502; neighbours 4 O at 1.45–1.48 Å
S ×4 at 0.0234 0.6397 0.5824; neighbours 4 O at 1.45–1.48 Å
S ×4 at 0.3108 0.6464 0.5805; neighbours 4 O at 1.46–1.48 Å
S ×4 at 0.3352 0.7150 0.9189; neighbours 4 O at 1.45–1.49 Å
S ×4 at 0.4744 0.1492 0.9176; neighbours 4 O at 1.45–1.48 Å
O ×4 at 0.0162 0.8027 0.3089; neighbours 1 S at 1.46 Å, 1 Ga at 1.99 Å
O ×4 at 0.3974 0.5704 0.3135; neighbours 1 P at 1.51 Å, 1 Ga at 1.86 Å
O ×4 at 0.0897 0.1231 0.3078; neighbours 1 S at 1.45 Å, 1 Ga at 2.03 Å
O ×4 at 0.4691 0.6869 0.7007; neighbours 1 S at 1.48 Å, 1 Ti at 1.98 Å
O ×4 at 0.1100 0.9685 0.7016; neighbours 1 S at 1.48 Å, 1 Ti at 1.99 Å
O ×4 at 0.4314 0.3760 0.7008; neighbours 1 P at 1.54 Å, 1 Ti at 1.87 Å
O ×4 at 0.2048 0.3207 0.6357; neighbours 1 P at 1.51 Å, 1 Ga at 1.86 Å
O ×4 at 0.0594 0.5343 0.6311; neighbours 1 S at 1.46 Å, 1 Ga at 1.99 Å
O ×4 at 0.2406 0.6541 0.6293; neighbours 1 S at 1.46 Å, 1 Ga at 2.00 Å
O ×4 at 0.1574 0.6837 0.0240; neighbours 1 P at 1.56 Å, 1 Ti at 1.87 Å
O ×4 at 0.2700 0.4143 0.0223; neighbours 1 S at 1.47 Å, 1 Ti at 2.01 Å
O ×4 at 0.0736 0.3859 0.0236; neighbours 1 S at 1.47 Å, 1 Ti at 2.01 Å
O ×4 at 0.3289 0.7967 0.9784; neighbours 1 S at 1.45 Å, 1 Ga at 1.94 Å
O ×4 at 0.2448 0.0978 0.9706; neighbours 1 P at 1.49 Å, 1 Ga at 1.85 Å
O ×4 at 0.4333 0.0748 0.9718; neighbours 1 S at 1.45 Å, 1 Ga at 1.98 Å
O ×4 at 0.3253 0.1768 0.3662; neighbours 1 S at 1.45 Å, 1 Ti at 2.06 Å
O ×4 at 0.4312 0.9065 0.3596; neighbours 1 S at 1.47 Å, 1 Ti at 1.97 Å
O ×4 at 0.2389 0.8866 0.3551; neighbours 1 P at 1.56 Å, 1 Ti at 1.81 Å
O ×4 at 0.4235 0.3696 0.4172; neighbours 1 S at 1.45 Å, 1 Ga at 1.95 Å
O ×4 at 0.4695 0.6763 0.4215; neighbours 1 S at 1.45 Å, 1 Ga at 2.01 Å
O ×4 at 0.0965 0.9537 0.4141; neighbours 1 P at 1.50 Å, 1 Ga at 1.86 Å
O ×4 at 0.0726 0.1424 0.5989; neighbours 1 P at 1.55 Å, 1 Ti at 1.85 Å
O ×4 at 0.0379 0.8118 0.5986; neighbours 1 S at 1.48 Å, 1 Ti at 1.96 Å
O ×4 at 0.3868 0.5344 0.5974; neighbours 1 S at 1.48 Å, 1 Ti at 1.96 Å
O ×4 at 0.0912 0.3652 0.7373; neighbours 1 S at 1.45 Å, 1 Ga at 1.98 Å
O ×4 at 0.1264 0.6877 0.7299; neighbours 1 S at 1.45 Å, 1 Ga at 1.97 Å
O ×4 at 0.2738 0.4760 0.7370; neighbours 1 P at 1.50 Å, 1 Ga at 1.87 Å
O ×4 at 0.2578 0.5967 0.9157; neighbours 1 S at 1.49 Å, 1 Ti at 1.94 Å
O ×4 at 0.1656 0.3244 0.9200; neighbours 1 P at 1.54 Å, 1 Ti at 1.86 Å
O ×4 at 0.0726 0.5968 0.9149; neighbours 1 S at 1.48 Å, 1 Ti at 1.94 Å
O ×4 at 0.2351 0.9258 0.0757; neighbours 1 P at 1.50 Å, 1 Ga at 1.85 Å
O ×4 at 0.3517 0.1945 0.0724; neighbours 1 S at 1.46 Å, 1 Ga at 1.95 Å
O ×4 at 0.4245 0.8895 0.0754; neighbours 1 S at 1.45 Å, 1 Ga at 1.98 Å
O ×4 at 0.4302 0.0874 0.2602; neighbours 1 S at 1.46 Å, 1 Ti at 2.01 Å
O ×4 at 0.3311 0.8077 0.2565; neighbours 1 P at 1.56 Å, 1 Ti at 1.80 Å
O ×4 at 0.2405 0.1151 0.2590; neighbours 1 S at 1.48 Å, 1 Ti at 1.96 Å
Volume 213.7 Å³ per formula unit, formation energy -2.138 eV/atom

### GaTa3P6O24
Space group P3 (No. 143), 102 atoms in the conventional cell
Cell: a = 8.586 Å, c = 22.000 Å
Ta ×1 at 0.3333 0.6667 0.8553; neighbours 6 O at 1.94–1.96 Å
Ta ×1 at 0.3333 0.6667 0.6384; neighbours 6 O at 1.91–2.00 Å
Ta ×1 at 0.3333 0.6667 0.1501; neighbours 6 O at 1.90–2.01 Å
Ta ×1 at 0.0000 0.0000 0.9775; neighbours 6 O at 1.93–1.98 Å
Ta ×1 at 0.0000 0.0000 0.4703; neighbours 6 O at 1.91–2.00 Å
Ta ×1 at 0.6667 0.3333 0.0269; neighbours 6 O at 1.90–2.00 Å
Ta ×1 at 0.6667 0.3333 0.5225; neighbours 6 O at 1.93–1.96 Å
Ta ×1 at 0.6667 0.3333 0.3055; neighbours 6 O at 1.92–1.99 Å
Ta ×1 at 0.6667 0.3333 0.8029; neighbours 6 O at 1.91–2.00 Å
Ga ×1 at 0.3333 0.6667 0.3584; neighbours 6 O at 1.93 Å
Ga ×1 at 0.0000 0.0000 0.6879; neighbours 6 O at 1.93 Å
Ga ×1 at 0.0000 0.0000 0.1938; neighbours 6 O at 1.89–1.99 Å
P ×3 at 0.6254 0.6809 0.2547; neighbours 4 O at 1.49–1.57 Å
P ×3 at 0.6251 0.9473 0.7469; neighbours 4 O at 1.48–1.55 Å
P ×3 at 0.2793 0.0057 0.5841; neighbours 4 O at 1.49–1.56 Å
P ×3 at 0.2765 0.2787 0.0871; neighbours 4 O at 1.48–1.56 Å
P ×3 at 0.9481 0.3323 0.9152; neighbours 4 O at 1.51 Å
P ×3 at 0.9608 0.6159 0.4150; neighbours 4 O at 1.48–1.55 Å
O ×3 at 0.5347 0.6958 0.3102; neighbours 1 P at 1.49 Å, 1 Ga at 1.93 Å
O ×3 at 0.5275 0.8411 0.8050; neighbours 1 P at 1.55 Å, 1 Ta at 1.94 Å
O ×3 at 0.1329 0.6276 0.6940; neighbours 1 P at 1.52 Å, 1 Ta at 2.00 Å
O ×3 at 0.1338 0.5026 0.1981; neighbours 1 P at 1.57 Å, 1 Ta at 1.90 Å
O ×3 at 0.2070 0.0503 0.6389; neighbours 1 P at 1.49 Å, 1 Ga at 1.93 Å
O ×3 at 0.2047 0.1530 0.1389; neighbours 1 P at 1.48 Å, 1 Ga at 1.99 Å
O ×3 at 0.8006 0.9655 0.0279; neighbours 1 P at 1.56 Å, 1 Ta at 1.93 Å
O ×3 at 0.8057 0.8299 0.5264; neighbours 1 P at 1.52 Å, 1 Ta at 2.00 Å
O ×3 at 0.8644 0.3664 0.9705; neighbours 1 P at 1.51 Å, 1 Ta at 2.00 Å
O ×3 at 0.8597 0.5084 0.4722; neighbours 1 P at 1.55 Å, 1 Ta at 1.93 Å
O ×3 at 0.4726 0.3133 0.3602; neighbours 1 P at 1.52 Å, 1 Ta at 1.99 Å
O ×3 at 0.4717 0.1620 0.8584; neighbours 1 P at 1.52 Å, 1 Ta at 2.00 Å
O ×3 at 0.3674 0.5077 0.4124; neighbours 1 P at 1.48 Å, 1 Ga at 1.94 Å
O ×3 at 0.3548 0.8624 0.9072; neighbours 1 P at 1.53 Å, 1 Ta at 1.96 Å
O ×3 at 0.2887 0.8308 0.5934; neighbours 1 P at 1.56 Å, 1 Ta at 1.91 Å
O ×3 at 0.2951 0.4626 0.0954; neighbours 1 P at 1.52 Å, 1 Ta at 2.01 Å
O ×3 at 0.0497 0.8477 0.7406; neighbours 1 P at 1.48 Å, 1 Ga at 1.95 Å
O ×3 at 0.0495 0.2019 0.2419; neighbours 1 P at 1.49 Å, 1 Ga at 1.89 Å
O ×3 at 0.9608 0.1630 0.9246; neighbours 1 P at 1.52 Å, 1 Ta at 1.98 Å
O ×3 at 0.9741 0.8019 0.4230; neighbours 1 P at 1.55 Å, 1 Ta at 1.91 Å
O ×3 at 0.6909 0.1579 0.0716; neighbours 1 P at 1.56 Å, 1 Ta at 1.90 Å
O ×3 at 0.6825 0.5268 0.5738; neighbours 1 P at 1.53 Å, 1 Ta at 1.96 Å
O ×3 at 0.6529 0.5150 0.2592; neighbours 1 P at 1.56 Å, 1 Ta at 1.92 Å
O ×3 at 0.6514 0.1383 0.7565; neighbours 1 P at 1.55 Å, 1 Ta at 1.91 Å
Volume 468.2 Å³ per formula unit, formation energy -2.702 eV/atom
Same arrangement of atoms: ScNb3P6O24, InTa3P6O24, ScTa3P6O24, YNb3P6O24

### GaZr2P3O12
Space group R-3c (No. 167), 108 atoms in the conventional cell
Cell: a = 8.747 Å, c = 23.746 Å
Zr ×12 at 0.0000 0.0000 0.3510; neighbours 6 O at 2.05–2.08 Å
Ga ×6 at 0.0000 0.0000 0.5000
P ×18 at 0.6667 0.0450 0.5833; neighbours 4 O at 1.53 Å
O ×36 at 0.6291 0.1246 0.6351; neighbours 1 P at 1.53 Å, 1 Zr at 2.05 Å
O ×36 at 0.1720 0.9750 0.4056; neighbours 1 P at 1.53 Å, 1 Zr at 2.08 Å
Volume 262.3 Å³ per formula unit, formation energy -2.884 eV/atom